Relaxed crystal structures (computed, ±1.2 kcal/mol per atom)

### LuFe2Al10
Space group Cmcm (No. 63), 52 atoms in the conventional cell
Cell: a = 8.881 Å, b = 10.065 Å, c = 8.913 Å
Lu ×4 at 0.5000 0.6278 0.2500; neighbours 16 Al at 3.07–3.64 Å, 4 Fe at 3.38 Å
Al ×8 at 0.5000 0.8739 0.0473; neighbours 8 Al at 2.55–2.97 Å, 2 Fe at 2.58 Å, 1 Lu at 3.07 Å
Al ×8 at 0.2270 0.0000 0.0000; neighbours 2 Fe at 2.52 Å, 8 Al at 2.67–2.80 Å, 2 Lu at 3.27 Å
Al ×8 at 0.5000 0.6547 0.5966; neighbours 8 Al at 2.55–2.90 Å, 2 Fe at 2.57 Å, 2 Lu at 3.10–3.15 Å
Al ×8 at 0.7235 0.8603 0.2500; neighbours 2 Fe at 2.50 Å, 8 Al at 2.58–2.81 Å, 2 Lu at 3.07–3.64 Å
Al ×8 at 0.3482 0.1293 0.2500; neighbours 9 Al at 2.58–2.97 Å, 2 Fe at 2.68 Å, 1 Lu at 3.09 Å
Fe ×8 at 0.2500 0.2500 0.0000; neighbours 10 Al at 2.50–2.68 Å, 2 Lu at 3.38 Å
Volume 199.2 Å³ per formula unit, formation energy -97 kcal/mol

### Na2ZnSn3Si2S4O24
Space group P1 (No. 1), 108 atoms in the conventional cell
Cell: a = 8.449 Å, b = 8.478 Å, c = 22.682 Å, α = 89.52 °, β = 88.76 °, γ = 60.23 °
Na: neighbours 5 to 7 O at 2.18–3.01 Å
Zn: neighbours 5 to 6 O at 1.88–2.29 Å
Si: neighbours 4 O at 1.57–1.66 Å
Sn: neighbours 6 O at 1.88–2.26 Å
S: neighbours 4 O at 1.43–1.51 Å
O: neighbours 0 to 1 S at 1.43–1.51 Å, 0 to 1 Sn at 1.88–2.26 Å, 0 to 1 Na at 2.18–3.01 Å, 0 to 1 Si at 1.57–1.66 Å, 0 to 1 Zn at 1.88–2.29 Å
Volume 470.0 Å³ per formula unit, formation energy -1628 kcal/mol